# Li2CuS2 polymorphs (computed, machine-learned potential, ±3 kJ/mol)

A) C2/m, 80.9 Å³ per formula unit, relative energy 0.0 kJ/mol; a = 7.862 Å, b = 3.415 Å, c = 6.182 Å, β = 102.7 °
   Li (0.834, 0.500, 0.345): 4 S at 2.39–2.48 Å
   Cu (0.500, 0.500, 0.000): 4 S at 2.32 Å
   S (0.890, 0.500, 0.755): 2 Cu at 2.32 Å, 4 Li at 2.39–2.48 Å

B) P4_2/mcm, 88.1 Å³ per formula unit, relative energy 26.6 kJ/mol; a = 5.491 Å, c = 5.842 Å
   Li (0.500, 0.000, 0.750): 4 S at 2.43 Å
   Cu (0.500, 0.500, 0.250): 4 S at 2.30 Å
   S (0.271, 0.729, 0.500): 2 Cu at 2.30 Å, 4 Li at 2.43 Å